## Crystal structures (calculated, from a machine-learned potential, ±0.03 eV/atom)

CsSe3O9
Space group P2_1/c (No. 14), 52 atoms in the conventional cell
Cell: a = 10.116 Å, b = 9.350 Å, c = 9.942 Å, β = 102.47 °
Cs ×4 at 0.7424 0.2387 0.4691; neighbours 11 O at 3.06–4.04 Å
Se ×4 at 0.1404 0.2199 0.9930; neighbours 3 O at 1.68–1.77 Å
Se ×4 at 0.4140 0.1670 0.6190; neighbours 4 O at 1.59–1.81 Å
Se ×4 at 0.9614 0.5088 0.7353; neighbours 4 O at 1.61–1.82 Å
O ×4 at 0.2884 0.1953 0.1213; neighbours 2 Se at 1.76–1.81 Å
O ×4 at 0.1832 0.0842 0.8859; neighbours 2 Se at 1.77–1.82 Å, 1 Cs at 3.55 Å
O ×4 at 0.1880 0.3680 0.9209; neighbours 1 Se at 1.68 Å, 1 Cs at 3.66 Å
O ×4 at 0.3993 0.1484 0.4482; neighbours 1 Se at 1.68 Å, 2 Cs at 3.53–4.04 Å
O ×4 at 0.5552 0.2424 0.6836; neighbours 1 Se at 1.60 Å, 2 Cs at 3.06–3.14 Å
O ×4 at 0.3684 0.0315 0.6946; neighbours 1 Se at 1.59 Å, 1 Cs at 3.08 Å
O ×4 at 0.9795 0.6100 0.8685; neighbours 1 Se at 1.61 Å, 1 Cs at 3.16 Å
O ×4 at 0.9058 0.3510 0.7550; neighbours 1 Se at 1.61 Å, 2 Cs at 3.08–3.14 Å
O ×4 at 0.0795 0.5215 0.6492; neighbours 1 Se at 1.62 Å, 1 Cs at 3.25 Å
Volume 229.6 Å³ per formula unit, formation energy -0.782 eV/atom

Cs2W3SeO12
Space group P6_3 (No. 173), 36 atoms in the conventional cell
Cell: a = 7.246 Å, c = 12.425 Å
Cs ×2 at 0.6667 0.3333 0.2313; neighbours 15 O at 3.01–3.68 Å
Cs ×2 at 0.3333 0.6667 0.0935; neighbours 18 O at 3.12–4.01 Å
W ×6 at 0.8059 0.6609 0.8949; neighbours 6 O at 1.72–2.17 Å
Se ×2 at 0.0000 0.0000 0.6692; neighbours 3 O at 1.71 Å
O ×6 at 0.8789 0.1253 0.7271; neighbours 1 Se at 1.71 Å, 1 W at 2.17 Å, 3 Cs at 3.12–3.68 Å
O ×6 at 0.9110 0.4605 0.8508; neighbours 2 W at 1.85–2.02 Å, 3 Cs at 3.04–4.01 Å
O ×6 at 0.8692 0.7486 0.4048; neighbours 2 W at 1.83–2.01 Å, 2 Cs at 3.38–3.51 Å
O ×6 at 0.1934 0.7931 0.5299; neighbours 1 W at 1.72 Å, 3 Cs at 3.01–3.78 Å
Volume 282.5 Å³ per formula unit, formation energy -2.122 eV/atom
Same arrangement of atoms: Cs2Mo3SeO12, Cs2Mo3TeO12

CsYSe2O6
Space group Pa-3 (No. 205), 40 atoms in the conventional cell
Cell: a = 8.769 Å
Cs ×4 at 0.0000 0.0000 0.5000; neighbours 12 O at 3.24–3.41 Å
Y ×4 at 0.0000 0.5000 0.5000; neighbours 6 O at 2.25 Å
Se ×8 at 0.7612 0.2388 0.7388; neighbours 3 O at 1.69 Å
O ×24 at 0.6794 0.1643 0.5807; neighbours 1 Se at 1.69 Å, 1 Y at 2.25 Å, 2 Cs at 3.24–3.41 Å
Volume 168.6 Å³ per formula unit, formation energy -2.050 eV/atom

Cs4SiO4
Space group P2_1/c (No. 14), 36 atoms in the conventional cell
Cell: a = 6.943 Å, b = 18.603 Å, c = 6.980 Å, β = 114.74 °
Cs ×4 at 0.8433 0.8136 0.7811; neighbours 6 O at 2.81–3.31 Å
Cs ×4 at 0.7809 0.0134 0.7143; neighbours 5 O at 2.84–3.38 Å
Cs ×4 at 0.6663 0.2101 0.7042; neighbours 5 O at 2.83–3.72 Å
Cs ×4 at 0.6737 0.4281 0.6900; neighbours 6 O at 2.92–3.49 Å
Si ×4 at 0.7613 0.6241 0.7367; neighbours 4 O at 1.65 Å
O ×4 at 0.9898 0.6556 0.9102; neighbours 1 Si at 1.65 Å, 6 Cs at 2.99–3.72 Å
O ×4 at 0.7976 0.5659 0.5758; neighbours 1 Si at 1.65 Å, 5 Cs at 2.84–3.15 Å
O ×4 at 0.6117 0.6897 0.5861; neighbours 1 Si at 1.66 Å, 5 Cs at 2.81–3.16 Å
O ×4 at 0.6245 0.5852 0.8537; neighbours 1 Si at 1.66 Å, 6 Cs at 2.93–3.49 Å
Volume 204.7 Å³ per formula unit, formation energy -2.247 eV/atom

Cs10Si7O9
Space group P2/c (No. 13), 104 atoms in the conventional cell
Cell: a = 14.821 Å, b = 8.146 Å, c = 23.367 Å, β = 93.52 °
Cs ×4 at 0.3468 0.6181 0.7983; neighbours 7 O at 2.81–3.69 Å, 1 Si at 3.92 Å
Cs ×4 at 0.8832 0.3621 0.4643; neighbours 1 O at 2.84 Å, 3 Si at 3.56–4.40 Å
Cs ×4 at 0.6182 0.6233 0.0426; neighbours 1 O at 2.84 Å, 4 Si at 3.63–4.32 Å
Cs ×4 at 0.5905 0.5376 0.3510; neighbours 4 O at 2.94–3.10 Å, 1 Si at 3.57 Å
Cs ×4 at 0.9011 0.4774 0.1541; neighbours 4 O at 2.88–3.08 Å, 1 Si at 3.59 Å
Cs ×4 at 0.1476 0.6330 0.1889; neighbours 7 O at 2.87–3.80 Å, 1 Si at 3.91 Å
Cs ×4 at 0.0197 0.9981 0.4075; neighbours 3 O at 2.97–3.22 Å, 4 Si at 3.72–4.02 Å
Cs ×4 at 0.7768 0.0368 0.6806; neighbours 6 O at 2.91–3.37 Å, 3 Si at 3.32–4.02 Å
Cs ×4 at 0.5324 0.0409 0.0941; neighbours 3 O at 3.04–3.16 Å, 4 Si at 3.77–3.91 Å
Cs ×4 at 0.7182 0.0399 0.3407; neighbours 6 O at 3.05–3.67 Å, 3 Si at 3.84–3.92 Å
Si ×4 at 0.7487 0.0171 0.5085; neighbours 3 Si at 2.42 Å, 6 Cs at 3.63–4.02 Å
Si ×4 at 0.0858 0.2279 0.2151; neighbours 4 O at 1.60–1.67 Å
Si ×4 at 0.6596 0.7866 0.4718; neighbours 3 Si at 2.39–2.45 Å, 6 Cs at 3.57–4.32 Å
Si ×4 at 0.7533 0.2436 0.0581; neighbours 3 Si at 2.39–2.43 Å, 7 Cs at 3.59–4.40 Å
Si ×4 at 0.5913 0.2187 0.7222; neighbours 4 O at 1.60–1.67 Å, 1 Cs at 3.32 Å
Si ×2 at 0.0000 0.9008 0.2500; neighbours 4 O at 1.60–1.67 Å
Si ×4 at 0.1757 0.7858 0.0323; neighbours 3 Si at 2.42–2.45 Å, 5 Cs at 3.56–4.02 Å
Si ×2 at 0.5000 0.1092 0.2500; neighbours 4 O at 1.60–1.67 Å
O ×4 at 0.4207 0.0155 0.7737; neighbours 2 Si at 1.67 Å, 4 Cs at 3.16–3.48 Å
O ×4 at 0.4577 0.2135 0.1968; neighbours 1 Si at 1.60 Å, 5 Cs at 2.94–3.27 Å
O ×2 at 0.0000 0.6965 0.7500; neighbours 2 Si at 1.67 Å, 4 Cs at 2.96–3.80 Å
O ×4 at 0.0731 0.7165 0.6492; neighbours 1 Si at 1.60 Å, 5 Cs at 2.84–3.67 Å
O ×2 at 0.5000 0.2968 0.7500; neighbours 2 Si at 1.66 Å, 4 Cs at 2.97–3.69 Å
O ×4 at 0.0506 0.7964 0.3002; neighbours 1 Si at 1.60 Å, 5 Cs at 2.88–3.33 Å
O ×4 at 0.8215 0.7164 0.7522; neighbours 1 Si at 1.60 Å, 5 Cs at 2.81–3.31 Å
O ×4 at 0.5915 0.2731 0.6564; neighbours 1 Si at 1.60 Å, 5 Cs at 2.84–3.37 Å
O ×4 at 0.6783 0.2731 0.7616; neighbours 1 Si at 1.60 Å, 5 Cs at 2.87–3.18 Å
O ×4 at 0.0741 0.9752 0.7203; neighbours 2 Si at 1.67 Å, 4 Cs at 3.14–3.47 Å
Volume 703.9 Å³ per formula unit, formation energy -1.852 eV/atom

Cs2Si2O5
Space group P2_1/c (No. 14), 72 atoms in the conventional cell
Cell: a = 10.014 Å, b = 8.602 Å, c = 18.396 Å, β = 122.70 °
Cs ×4 at 0.3189 0.1333 0.4113; neighbours 10 O at 2.98–4.06 Å
Cs ×4 at 0.7648 0.0981 0.4177; neighbours 11 O at 2.94–3.95 Å
Cs ×4 at 0.2587 0.8700 0.9153; neighbours 11 O at 2.92–4.01 Å
Cs ×4 at 0.8173 0.8809 0.9101; neighbours 9 O at 2.96–3.84 Å
Si ×4 at 0.0603 0.4405 0.1979; neighbours 4 O at 1.57–1.65 Å
Si ×4 at 0.5753 0.5779 0.6960; neighbours 4 O at 1.57–1.65 Å
Si ×4 at 0.0760 0.6824 0.6929; neighbours 4 O at 1.57–1.65 Å
Si ×4 at 0.4382 0.6998 0.8035; neighbours 4 O at 1.57–1.64 Å
O ×4 at 0.9961 0.1248 0.6049; neighbours 1 Si at 1.57 Å, 5 Cs at 2.94–3.74 Å
O ×4 at 0.5594 0.8534 0.2740; neighbours 2 Si at 1.64 Å, 3 Cs at 3.13–3.93 Å
O ×4 at 0.9579 0.8790 0.0988; neighbours 1 Si at 1.57 Å, 5 Cs at 2.96–3.81 Å
O ×4 at 0.9332 0.1301 0.2972; neighbours 2 Si at 1.63 Å, 3 Cs at 3.25–3.45 Å
O ×4 at 0.2610 0.6430 0.7253; neighbours 2 Si at 1.64 Å, 4 Cs at 3.13–4.01 Å
O ×4 at 0.4350 0.8896 0.7976; neighbours 2 Si at 1.63 Å, 3 Cs at 3.22–3.46 Å
O ×4 at 0.4550 0.8546 0.1037; neighbours 1 Si at 1.57 Å, 5 Cs at 2.92–3.88 Å
O ×4 at 0.7600 0.6173 0.7270; neighbours 2 Si at 1.65 Å, 4 Cs at 3.09–3.95 Å
O ×4 at 0.0542 0.6075 0.7676; neighbours 2 Si at 1.63 Å, 4 Cs at 3.26–4.06 Å
O ×4 at 0.5052 0.3634 0.1040; neighbours 1 Si at 1.57 Å, 5 Cs at 2.98–3.74 Å
Volume 166.7 Å³ per formula unit, formation energy -2.873 eV/atom

Cs2SiO3
Space group P2_1/c (No. 14), 72 atoms in the conventional cell
Cell: a = 6.816 Å, b = 13.709 Å, c = 16.952 Å, β = 108.24 °
Cs ×4 at 0.4463 0.6526 0.4928; neighbours 8 O at 2.94–4.00 Å
Cs ×4 at 0.8660 0.1912 0.6917; neighbours 9 O at 2.94–3.90 Å
Cs ×4 at 0.2834 0.5873 0.0330; neighbours 6 O at 2.89–3.81 Å
Cs ×4 at 0.0078 0.8895 0.0856; neighbours 7 O at 2.91–3.95 Å
Cs ×4 at 0.8805 0.6194 0.1363; neighbours 6 O at 2.93–3.59 Å
Cs ×4 at 0.3427 0.9888 0.7813; neighbours 7 O at 2.92–3.43 Å
Si ×4 at 0.7251 0.6558 0.8951; neighbours 4 O at 1.60–1.68 Å
Si ×4 at 0.4535 0.2529 0.2786; neighbours 4 O at 1.60–1.68 Å
Si ×4 at 0.8298 0.8689 0.8655; neighbours 4 O at 1.60–1.68 Å
O ×4 at 0.6905 0.2264 0.3258; neighbours 1 Si at 1.60 Å, 6 Cs at 3.02–3.86 Å
O ×4 at 0.3227 0.2977 0.3340; neighbours 1 Si at 1.61 Å, 5 Cs at 2.93–3.29 Å
O ×4 at 0.5963 0.8603 0.4584; neighbours 1 Si at 1.60 Å, 5 Cs at 2.89–3.45 Å
O ×4 at 0.6697 0.8467 0.7700; neighbours 2 Si at 1.67 Å, 3 Cs at 3.01–3.70 Å
O ×4 at 0.8562 0.7611 0.9146; neighbours 2 Si at 1.68 Å, 5 Cs at 3.14–4.00 Å
O ×4 at 0.4428 0.1718 0.7000; neighbours 2 Si at 1.67 Å, 3 Cs at 2.94–3.90 Å
O ×4 at 0.8850 0.5708 0.8926; neighbours 1 Si at 1.61 Å, 5 Cs at 2.92–3.18 Å
O ×4 at 0.2742 0.4444 0.5872; neighbours 1 Si at 1.60 Å, 5 Cs at 2.91–3.64 Å
O ×4 at 0.9502 0.0993 0.1415; neighbours 1 Si at 1.60 Å, 6 Cs at 2.97–3.95 Å
Volume 125.4 Å³ per formula unit, formation energy -2.618 eV/atom

Cs4SiO4
Space group P2_1/c (No. 14), 36 atoms in the conventional cell
Cell: a = 11.386 Å, b = 6.771 Å, c = 11.269 Å, β = 111.93 °
Cs ×4 at 0.9271 0.4239 0.2879; neighbours 7 O at 2.86–3.56 Å
Cs ×4 at 0.8502 0.8742 0.4299; neighbours 7 O at 2.97–4.03 Å
Cs ×4 at 0.6179 0.7007 0.0925; neighbours 5 O at 2.83–3.54 Å
Cs ×4 at 0.5945 0.1969 0.2306; neighbours 6 O at 2.91–3.76 Å
Si ×4 at 0.7623 0.1267 0.0256; neighbours 4 O at 1.64–1.66 Å
O ×4 at 0.8941 0.2068 0.0146; neighbours 1 Si at 1.64 Å, 7 Cs at 2.86–4.03 Å
O ×4 at 0.7964 0.0121 0.1646; neighbours 1 Si at 1.66 Å, 6 Cs at 2.83–3.93 Å
O ×4 at 0.6846 0.5269 0.4074; neighbours 1 Si at 1.66 Å, 6 Cs at 2.91–3.56 Å
O ×4 at 0.6714 0.1789 0.5194; neighbours 1 Si at 1.66 Å, 6 Cs at 2.83–3.40 Å
Volume 201.5 Å³ per formula unit, formation energy -2.250 eV/atom

---

## Crystal structures (±0.04 eV/atom)

### Cs2SnSi3O9
Space group P2_12_12_1 (No. 19), 60 atoms in the conventional cell
Cell: a = 7.940 Å, b = 10.311 Å, c = 11.735 Å
Cs ×4 at 0.2678 0.2871 0.3988; neighbours 11 O at 2.94–3.81 Å
Cs ×4 at 0.4248 0.3953 0.0216; neighbours 11 O at 3.02–3.68 Å
Si ×4 at 0.5786 0.8893 0.7913; neighbours 4 O at 1.60–1.64 Å
Si ×4 at 0.0843 0.9724 0.4914; neighbours 4 O at 1.60–1.65 Å
Si ×4 at 0.0597 0.3721 0.7866; neighbours 4 O at 1.60–1.64 Å
Sn ×4 at 0.7456 0.5897 0.7651; neighbours 6 O at 2.03–2.05 Å
O ×4 at 0.0617 0.5525 0.0792; neighbours 2 Si at 1.64 Å, 3 Cs at 3.01–3.57 Å
O ×4 at 0.9162 0.4498 0.7195; neighbours 1 Si at 1.60 Å, 1 Sn at 2.05 Å, 2 Cs at 3.05–3.09 Å
O ×4 at 0.0802 0.7659 0.1978; neighbours 1 Si at 1.61 Å, 1 Sn at 2.03 Å, 2 Cs at 2.99–3.75 Å
O ×4 at 0.5284 0.1201 0.0755; neighbours 2 Si at 1.64 Å, 3 Cs at 3.02–3.81 Å
O ×4 at 0.6927 0.6137 0.5951; neighbours 1 Si at 1.60 Å, 1 Sn at 2.05 Å, 2 Cs at 3.16–3.34 Å
O ×4 at 0.0708 0.0528 0.2150; neighbours 1 Si at 1.60 Å, 1 Sn at 2.03 Å, 2 Cs at 3.06–3.60 Å
O ×4 at 0.5649 0.2775 0.2492; neighbours 1 Si at 1.60 Å, 1 Sn at 2.04 Å, 2 Cs at 2.94–3.14 Å
O ×4 at 0.2424 0.4413 0.7616; neighbours 2 Si at 1.64 Å, 3 Cs at 3.23–3.54 Å
O ×4 at 0.6942 0.4288 0.4335; neighbours 1 Si at 1.60 Å, 1 Sn at 2.04 Å, 3 Cs at 3.03–3.71 Å
Volume 240.2 Å³ per formula unit, formation energy -2.827 eV/atom

### Cs2ThSi6O15
Space group Cmc2_1 (No. 36), 96 atoms in the conventional cell
Cell: a = 7.300 Å, b = 16.591 Å, c = 13.433 Å
Cs ×4 at 0.5000 0.1119 0.5356; neighbours 11 O at 3.21–3.69 Å
Cs ×4 at 0.5000 0.2333 0.8484; neighbours 12 O at 3.19–3.89 Å
Th ×4 at 0.0000 0.1256 0.6874; neighbours 6 O at 2.26–2.31 Å
Si ×4 at 0.0000 0.1378 0.9685; neighbours 4 O at 1.58–1.62 Å
Si ×8 at 0.7916 0.3119 0.6213; neighbours 4 O at 1.59–1.63 Å
Si ×4 at 0.0000 0.0428 0.4388; neighbours 4 O at 1.59–1.62 Å
Si ×8 at 0.2154 0.4559 0.7629; neighbours 4 O at 1.59–1.63 Å
O ×8 at 0.7766 0.2228 0.6646; neighbours 1 Si at 1.59 Å, 1 Th at 2.31 Å, 2 Cs at 3.19–3.24 Å
O ×8 at 0.7611 0.0364 0.7041; neighbours 1 Si at 1.59 Å, 1 Th at 2.30 Å, 1 Cs at 3.21 Å
O ×4 at 0.0000 0.1149 0.5166; neighbours 1 Si at 1.59 Å, 1 Th at 2.30 Å, 3 Cs at 3.38–3.66 Å
O ×4 at 0.0000 0.1526 0.8521; neighbours 1 Si at 1.58 Å, 1 Th at 2.26 Å, 2 Cs at 3.89 Å
O ×8 at 0.7182 0.3760 0.7028; neighbours 2 Si at 1.62 Å, 1 Cs at 3.46 Å
O ×4 at 0.0000 0.3357 0.5903; neighbours 2 Si at 1.63 Å, 1 Cs at 3.44 Å
O ×8 at 0.6786 0.3197 0.5179; neighbours 2 Si at 1.62 Å, 2 Cs at 3.38–3.69 Å
O ×8 at 0.8174 0.0483 0.3703; neighbours 2 Si at 1.62 Å, 2 Cs at 3.38–3.87 Å
O ×4 at 0.5000 0.4571 0.4969; neighbours 2 Si at 1.62 Å
O ×4 at 0.0000 0.4461 0.7899; neighbours 2 Si at 1.62 Å, 1 Cs at 3.44 Å
Volume 406.7 Å³ per formula unit, formation energy -3.232 eV/atom

### Cs2TiSi6O15
Space group Cc (No. 9), 96 atoms in the conventional cell
Cell: a = 12.929 Å, b = 7.434 Å, c = 15.104 Å, β = 105.56 °
Cs ×4 at 0.2198 0.3653 0.6951; neighbours 14 O at 3.09–3.86 Å
Cs ×4 at 0.2408 0.1273 0.0203; neighbours 12 O at 2.98–4.02 Å
Ti ×4 at 0.4610 0.7588 0.0982; neighbours 6 O at 1.92–1.98 Å
Si ×4 at 0.0204 0.4284 0.4640; neighbours 4 O at 1.58–1.63 Å
Si ×4 at 0.1821 0.1665 0.2587; neighbours 4 O at 1.59–1.64 Å
Si ×4 at 0.2462 0.3877 0.4472; neighbours 4 O at 1.59–1.64 Å
Si ×4 at 0.4163 0.0489 0.2588; neighbours 4 O at 1.58–1.63 Å
Si ×4 at 0.4505 0.4721 0.9348; neighbours 4 O at 1.59–1.64 Å
Si ×4 at 0.0008 0.9282 0.2479; neighbours 4 O at 1.59–1.65 Å
O ×4 at 0.3088 0.7433 0.0265; neighbours 1 Si at 1.59 Å, 1 Ti at 1.98 Å, 2 Cs at 2.98–3.17 Å
O ×4 at 0.4129 0.8844 0.1915; neighbours 1 Si at 1.58 Å, 1 Ti at 1.93 Å, 2 Cs at 3.12–3.44 Å
O ×4 at 0.4417 0.5239 0.1540; neighbours 1 Si at 1.59 Å, 1 Ti at 1.98 Å, 1 Cs at 3.20 Å
O ×4 at 0.4798 0.9865 0.0449; neighbours 1 Si at 1.58 Å, 1 Ti at 1.92 Å, 2 Cs at 3.19–3.50 Å
O ×4 at 0.0166 0.2102 0.4708; neighbours 2 Si at 1.62 Å, 3 Cs at 3.75–4.02 Å
O ×4 at 0.1080 0.2643 0.1709; neighbours 1 Si at 1.59 Å, 1 Ti at 1.92 Å, 2 Cs at 3.09–3.35 Å
O ×4 at 0.1302 0.9743 0.2776; neighbours 2 Si at 1.64 Å, 2 Cs at 3.17–3.64 Å
O ×4 at 0.1455 0.4829 0.4744; neighbours 2 Si at 1.63 Å, 2 Cs at 3.15–3.33 Å
O ×4 at 0.1986 0.2884 0.3497; neighbours 2 Si at 1.61 Å, 2 Cs at 3.53–3.97 Å
O ×4 at 0.0015 0.1370 0.9985; neighbours 1 Si at 1.59 Å, 1 Ti at 1.95 Å, 1 Cs at 3.02 Å
O ×4 at 0.4957 0.7906 0.7438; neighbours 2 Si at 1.63 Å, 1 Cs at 3.22 Å
O ×4 at 0.4471 0.0123 0.8647; neighbours 2 Si at 1.61 Å
O ×4 at 0.4494 0.5037 0.8285; neighbours 2 Si at 1.62 Å, 1 Cs at 3.27 Å
O ×4 at 0.3232 0.5530 0.4313; neighbours 2 Si at 1.64 Å, 2 Cs at 3.06–3.51 Å
O ×4 at 0.2963 0.8662 0.7375; neighbours 2 Si at 1.61 Å, 3 Cs at 3.17–3.86 Å
Volume 349.6 Å³ per formula unit, formation energy -3.123 eV/atom